Crystal structures (calculated, from a machine-learned potential, ±3 kJ/mol per atom)

### MgMn4Fe2O8
Space group C2/m (No. 12), 30 atoms in the conventional cell
Cell: a = 10.246 Å, b = 6.025 Å, c = 6.428 Å, β = 124.70 °
Mg ×2 at 0.5000 0.0000 0.5000; neighbours 6 O at 2.05–2.12 Å
Mn ×4 at 0.2500 0.7500 0.5000; neighbours 6 O at 1.92–2.28 Å
Mn ×2 at 0.5000 0.5000 0.5000; neighbours 6 O at 2.07–2.18 Å
Mn ×2 at 0.0000 0.0000 0.0000; neighbours 6 O at 2.17–2.30 Å
Fe ×4 at 0.1577 0.5000 0.9673; neighbours 4 O at 1.90–2.15 Å
O ×4 at 0.7431 0.5000 0.6781; neighbours 1 Fe at 1.90 Å, 3 Mn at 1.92–2.07 Å
O ×4 at 0.2579 0.0000 0.2413; neighbours 1 Fe at 1.97 Å, 1 Mg at 2.05 Å, 3 Mn at 2.17–2.28 Å
O ×8 at 0.0180 0.7427 0.2787; neighbours 3 Mn at 1.96–2.30 Å, 1 Mg at 2.12 Å, 1 Fe at 2.15 Å
Volume 163.1 Å³ per formula unit, formation energy -2755 kJ/mol

### SiO2
Space group C2/c (No. 15), 24 atoms in the conventional cell
Cell: a = 8.867 Å, b = 4.806 Å, c = 8.623 Å, β = 113.15 °
Si ×8 at 0.6877 0.6269 0.8133; neighbours 4 O at 1.60–1.61 Å
O ×8 at 0.7985 0.3615 0.8141; neighbours 2 Si at 1.61 Å
O ×4 at 0.0000 0.9722 0.2500; neighbours 2 Si at 1.61 Å
O ×4 at 0.2500 0.2500 0.0000; neighbours 2 Si at 1.60 Å
Volume 42.2 Å³ per formula unit, formation energy -918 kJ/mol